## Relaxed crystal structures (computed, from a machine-learned potential, ±1.2 kcal/mol per atom)

Bi2Sn2O7
Space group P3_1 (No. 144), 132 atoms in the conventional cell
Cell: a = 7.536 Å, c = 36.963 Å
Sn ×3 at 0.9901 0.8277 0.3456; neighbours 6 O at 2.04–2.08 Å
Sn ×3 at 0.4963 0.8305 0.3444; neighbours 6 O at 2.02–2.09 Å
Sn ×3 at 0.4901 0.3216 0.3471; neighbours 6 O at 2.02–2.07 Å
Sn ×3 at 0.3276 0.9973 0.2620; neighbours 6 O at 2.02–2.05 Å
Sn ×3 at 0.0101 0.8460 0.8455; neighbours 6 O at 2.02–2.08 Å
Sn ×3 at 0.5064 0.8381 0.8448; neighbours 6 O at 2.04–2.07 Å
Sn ×3 at 0.5004 0.3390 0.8474; neighbours 6 O at 2.01–2.09 Å
Sn ×3 at 0.3369 0.0040 0.7620; neighbours 6 O at 2.02–2.06 Å
Bi ×3 at 0.0491 0.3651 0.3458; neighbours 6 O at 2.20–2.85 Å
Bi ×3 at 0.8702 0.9911 0.2626; neighbours 6 O at 2.19–2.62 Å
Bi ×3 at 0.3208 0.5420 0.2581; neighbours 5 O at 2.19–2.49 Å
Bi ×3 at 0.7808 0.4597 0.2694; neighbours 6 O at 2.22–2.87 Å
Bi ×3 at 0.9536 0.3370 0.8454; neighbours 6 O at 2.19–2.73 Å
Bi ×3 at 0.7900 0.9994 0.7647; neighbours 6 O at 2.22–2.77 Å
Bi ×3 at 0.3444 0.4615 0.7680; neighbours 5 O at 2.13–2.63 Å
Bi ×3 at 0.8851 0.5461 0.7575; neighbours 5 O at 2.20–2.49 Å
O ×3 at 0.0296 0.3576 0.2864; neighbours 4 Bi at 2.19–2.55 Å
O ×3 at 0.0305 0.3622 0.4124; neighbours 4 Bi at 2.13–2.49 Å
O ×3 at 0.9626 0.3379 0.7862; neighbours 4 Bi at 2.19–2.63 Å
O ×3 at 0.9839 0.3130 0.9123; neighbours 4 Bi at 2.19–2.50 Å
O ×3 at 0.3831 0.5205 0.3361; neighbours 2 Sn at 2.07 Å, 1 Bi at 2.21 Å
O ×3 at 0.7878 0.9197 0.3305; neighbours 2 Sn at 2.02–2.04 Å, 1 Bi at 2.58 Å
O ×3 at 0.7850 0.5260 0.3309; neighbours 2 Sn at 2.06–2.08 Å, 2 Bi at 2.33–2.85 Å
O ×3 at 0.4721 0.2582 0.2926; neighbours 2 Sn at 2.05 Å, 1 Bi at 2.22 Å
O ×3 at 0.4406 0.8403 0.2901; neighbours 2 Sn at 2.05 Å, 1 Bi at 2.29 Å
O ×3 at 0.0594 0.8746 0.2909; neighbours 2 Sn at 2.05–2.08 Å, 2 Bi at 2.27–2.87 Å
O ×3 at 0.2087 0.7321 0.2322; neighbours 2 Sn at 2.04 Å, 1 Bi at 2.21 Å
O ×3 at 0.1751 0.1103 0.2332; neighbours 2 Sn at 2.04–2.07 Å, 1 Bi at 2.28 Å
O ×3 at 0.5946 0.1473 0.2344; neighbours 2 Sn at 2.02 Å, 1 Bi at 2.42 Å
O ×3 at 0.9269 0.7701 0.3993; neighbours 2 Sn at 2.02–2.04 Å, 1 Bi at 2.40 Å
O ×3 at 0.5441 0.8085 0.3994; neighbours 2 Sn at 2.06–2.09 Å, 1 Bi at 2.22 Å
O ×3 at 0.5133 0.3923 0.4009; neighbours 2 Sn at 2.04 Å, 1 Bi at 2.29 Å
O ×3 at 0.4195 0.5457 0.8298; neighbours 2 Sn at 2.04 Å, 1 Bi at 2.36 Å
O ×3 at 0.8091 0.9455 0.8310; neighbours 2 Sn at 2.07 Å, 2 Bi at 2.50–2.64 Å
O ×3 at 0.8103 0.5358 0.8370; neighbours 2 Sn at 2.08 Å, 1 Bi at 2.26 Å
O ×3 at 0.4557 0.2693 0.7922; neighbours 2 Sn at 2.06–2.09 Å, 1 Bi at 2.20 Å
O ×3 at 0.4869 0.8868 0.7908; neighbours 2 Sn at 2.05 Å, 1 Bi at 2.22 Å
O ×3 at 0.0722 0.8507 0.7911; neighbours 2 Sn at 2.04–2.06 Å, 1 Bi at 2.36 Å
O ×3 at 0.5394 0.4211 0.0279; neighbours 2 Sn at 2.02 Å, 1 Bi at 2.41 Å
O ×3 at 0.8614 0.0695 0.1937; neighbours 2 Sn at 2.01–2.02 Å, 1 Bi at 2.62 Å
O ×3 at 0.2567 0.4665 0.1923; neighbours 2 Sn at 2.04–2.07 Å, 2 Bi at 2.49–2.73 Å
O ×3 at 0.9446 0.8142 0.0246; neighbours 2 Sn at 2.05 Å, 2 Bi at 2.49–2.77 Å
O ×3 at 0.8549 0.4728 0.1885; neighbours 2 Sn at 2.06 Å, 1 Bi at 2.23 Å
O ×3 at 0.5277 0.8126 0.0210; neighbours 2 Sn at 2.07 Å, 1 Bi at 2.32 Å
Volume 151.5 Å³ per formula unit, formation energy -417 kcal/mol

---

MgPbV2O2F8
Space group P1 (No. 1), 14 atoms in the conventional cell
Cell: a = 4.931 Å, b = 5.794 Å, c = 7.023 Å, α = 105.36 °, β = 104.77 °, γ = 91.04 °
Mg ×1 at 0.7465 0.1423 0.4133; neighbours 4 F at 1.89–1.99 Å, 1 O at 2.02 Å
V ×1 at 0.3729 0.3624 0.7650; neighbours 1 O at 1.61 Å, 5 F at 1.89–2.18 Å
V ×1 at 0.6356 0.6430 0.2491; neighbours 1 O at 1.59 Å, 5 F at 1.93–2.16 Å
Pb ×1 at 0.9988 0.9521 0.9467; neighbours 7 F at 2.29–2.94 Å
O ×1 at 0.4594 0.3004 0.5516; neighbours 1 V at 1.61 Å, 1 Mg at 2.02 Å
O ×1 at 0.6139 0.7349 0.4793; neighbours 1 V at 1.59 Å
F ×1 at 0.5154 0.0975 0.8556; neighbours 1 V at 1.89 Å, 2 Pb at 2.53–2.94 Å
F ×1 at 0.4550 0.9271 0.1823; neighbours 1 Mg at 1.98 Å, 1 V at 1.99 Å, 1 Pb at 2.46 Å
F ×1 at 0.0066 0.1806 0.6783; neighbours 1 Mg at 1.93 Å, 1 V at 1.94 Å, 1 Pb at 2.58 Å
F ×1 at 0.9575 0.8758 0.2958; neighbours 1 V at 1.97 Å, 1 Mg at 1.99 Å, 1 Pb at 2.66 Å
F ×1 at 0.1629 0.6321 0.7504; neighbours 1 V at 1.90 Å, 1 Pb at 2.29 Å
F ×1 at 0.8340 0.3607 0.2743; neighbours 1 Mg at 1.89 Å, 1 V at 1.95 Å
F ×1 at 0.6969 0.5798 0.9458; neighbours 2 V at 1.95–2.16 Å, 1 Pb at 2.60 Å
F ×1 at 0.3071 0.4377 0.0707; neighbours 2 V at 1.93–2.18 Å
Volume 186.3 Å³ per formula unit, formation energy -938 kcal/mol

---

AgBi3Se6
Space group P1 (No. 1), 10 atoms in the conventional cell
Cell: a = 3.154 Å, b = 5.697 Å, c = 33.052 Å, α = 87.77 °, β = 87.39 °, γ = 73.93 °
Ag ×1 at 0.0364 0.8375 0.9781; neighbours 1 Se at 3.09 Å
Bi ×1 at 0.0003 0.9998 0.4988; neighbours 2 Bi at 3.15 Å
Bi ×1 at 0.5180 0.7966 0.0636; neighbours 4 Se at 2.69–3.21 Å
Bi ×1 at 0.3030 0.3042 0.9774; neighbours 2 Se at 2.91–2.99 Å
Se ×1 at 0.3051 0.1238 0.1694; neighbours 1 Se at 2.22 Å
Se ×1 at 0.1046 0.8449 0.8194; neighbours 1 Se at 2.26 Å
Se ×1 at 0.1224 0.7455 0.8862; neighbours 2 Se at 2.26–2.32 Å, 1 Ag at 3.09 Å
Se ×1 at 0.3329 0.3214 0.8893; neighbours 1 Se at 2.32 Å, 1 Bi at 2.91 Å
Se ×1 at 0.2710 0.2861 0.0681; neighbours 4 Bi at 2.69–3.21 Å
Se ×1 at 0.5063 0.7401 0.1496; neighbours 1 Se at 2.22 Å, 1 Bi at 2.85 Å
Volume 569.9 Å³ per formula unit, formation energy 71 kcal/mol

---

La2Ni2In
Space group Pbam (No. 55), 20 atoms in the conventional cell
Cell: a = 7.520 Å, b = 15.485 Å, c = 3.909 Å
La ×4 at 0.1037 0.2156 0.0000; neighbours 6 Ni at 2.93–3.05 Å, 4 In at 3.37 Å, 7 La at 3.87–4.04 Å
La ×4 at 0.2515 0.9650 0.0000; neighbours 6 Ni at 2.98–3.08 Å, 4 In at 3.46 Å, 7 La at 3.87–4.04 Å
In ×4 at 0.9234 0.3699 0.5000; neighbours 3 Ni at 2.90–3.07 Å, 8 La at 3.37–3.47 Å
Ni ×4 at 0.0551 0.0743 0.5000; neighbours 2 Ni at 2.45–2.52 Å, 1 In at 2.90 Å, 6 La at 2.96–3.08 Å
Ni ×4 at 0.8012 0.1807 0.5000; neighbours 1 Ni at 2.52 Å, 6 La at 2.93–3.05 Å, 2 In at 2.95–3.07 Å
Volume 113.8 Å³ per formula unit, formation energy -53 kcal/mol

---

Li2FeCPO7
Space group P-1 (No. 2), 24 atoms in the conventional cell
Cell: a = 4.936 Å, b = 6.229 Å, c = 8.376 Å, α = 96.01 °, β = 92.74 °, γ = 94.47 °
Li ×2 at 0.2469 0.9669 0.2742; neighbours 4 O at 1.91–2.24 Å
Li ×2 at 0.3444 0.4758 0.2908; neighbours 5 O at 1.93–2.28 Å
Fe ×2 at 0.1908 0.7480 0.8509; neighbours 6 O at 1.95–2.07 Å
P ×2 at 0.2911 0.2580 0.9208; neighbours 4 O at 1.52–1.54 Å
C ×2 at 0.2523 0.7518 0.5606; neighbours 3 O at 1.25–1.32 Å
O ×2 at 0.0185 0.7171 0.6184; neighbours 1 C at 1.28 Å, 1 Fe at 2.07 Å, 1 Li at 2.28 Å
O ×2 at 0.1765 0.3275 0.0849; neighbours 1 P at 1.54 Å, 1 Fe at 1.95 Å, 1 Li at 1.98 Å
O ×2 at 0.1164 0.0583 0.8418; neighbours 1 P at 1.53 Å, 1 Li at 1.99 Å, 1 Fe at 2.00 Å
O ×2 at 0.2891 0.4432 0.8157; neighbours 1 P at 1.52 Å, 1 Fe at 1.99 Å, 1 Li at 2.10 Å
O ×2 at 0.2932 0.7483 0.4143; neighbours 1 C at 1.25 Å, 2 Li at 1.91–1.93 Å
O ×2 at 0.4129 0.8008 0.0541; neighbours 1 P at 1.54 Å, 1 Fe at 1.96 Å, 1 Li at 2.24 Å
O ×2 at 0.5451 0.2116 0.3284; neighbours 1 C at 1.32 Å, 2 Li at 2.03 Å, 1 Fe at 2.06 Å
Volume 127.4 Å³ per formula unit, formation energy -601 kcal/mol

---

Ni2ScSbO6
Space group R3 (No. 146), 30 atoms in the conventional cell
Cell: a = 5.150 Å, c = 13.970 Å
Sc ×3 at 0.0000 0.0000 0.1872; neighbours 6 O at 2.05–2.18 Å
Ni ×3 at 0.3333 0.6667 0.1460; neighbours 6 O at 2.04–2.14 Å
Ni ×3 at 0.6667 0.3333 0.3169; neighbours 6 O at 2.03–2.12 Å
Sb ×3 at 0.6667 0.3333 0.0145; neighbours 6 O at 1.96–2.01 Å
O ×9 at 0.6967 0.6801 0.0821; neighbours 1 Sb at 1.96 Å, 2 Ni at 2.04–2.12 Å, 1 Sc at 2.18 Å
O ×9 at 0.0380 0.6664 0.2536; neighbours 1 Sb at 2.01 Å, 2 Ni at 2.03–2.14 Å, 1 Sc at 2.05 Å
Volume 107.0 Å³ per formula unit, formation energy -489 kcal/mol

---

DyN3O15
Space group P-1 (No. 2), 38 atoms in the conventional cell
Cell: a = 7.034 Å, b = 7.077 Å, c = 11.079 Å, α = 86.49 °, β = 89.94 °, γ = 82.14 °
Dy ×2 at 0.3819 0.9662 0.2645; neighbours 9 O at 2.30–3.04 Å
N ×2 at 0.3097 0.9911 0.5149; neighbours 3 O at 1.24 Å
N ×2 at 0.9504 0.8035 0.8001; neighbours 3 O at 1.19–1.29 Å
N ×2 at 0.6768 0.9186 0.1003; neighbours 3 O at 1.20–1.29 Å
O ×2 at 0.1007 0.4777 0.6179; neighbours 1 O at 1.21 Å
O ×2 at 0.0540 0.0200 0.2383; neighbours 1 N at 1.29 Å, 1 Dy at 2.30 Å
O ×2 at 0.5399 0.4145 0.2845; neighbours 1 O at 1.20 Å
O ×2 at 0.6344 0.7798 0.1697; neighbours 1 N at 1.28 Å, 1 Dy at 2.35 Å
O ×2 at 0.2943 0.1392 0.4451; neighbours 1 N at 1.26 Å, 1 Dy at 2.44 Å
O ×2 at 0.5651 0.0769 0.1097; neighbours 1 N at 1.29 Å, 1 Dy at 2.31 Å
O ×2 at 0.0947 0.7052 0.8326; neighbours 1 N at 1.19 Å
O ×2 at 0.6803 0.4080 0.9436; neighbours 1 O at 1.20 Å
O ×2 at 0.2140 0.2562 0.1994; neighbours 1 N at 1.28 Å, 1 Dy at 2.30 Å
O ×2 at 0.3094 0.8340 0.4685; neighbours 1 N at 1.25 Å, 1 Dy at 2.47 Å
O ×2 at 0.3308 0.0001 0.6255; neighbours 1 N at 1.24 Å, 1 Dy at 2.41 Å
O ×2 at 0.9995 0.6420 0.3517; neighbours 1 O at 1.21 Å
O ×2 at 0.8081 0.9036 0.0311; neighbours 1 N at 1.20 Å
O ×2 at 0.4579 0.5419 0.3402; neighbours 1 O at 1.20 Å, 1 Dy at 3.04 Å
O ×2 at 0.2412 0.7078 0.1218; neighbours 1 O at 1.20 Å, 1 Dy at 2.77 Å
Volume 272.6 Å³ per formula unit, formation energy -274 kcal/mol

---

Lu3Ni8Al
Space group P6_3/mmc (No. 194), 24 atoms in the conventional cell
Cell: a = 4.988 Å, c = 15.821 Å
Lu ×4 at 0.6667 0.3333 0.4588; neighbours 12 Ni at 2.83–3.01 Å, 4 Lu at 3.16–3.30 Å
Lu ×2 at 0.6667 0.3333 0.2500; neighbours 15 Ni at 2.88–3.18 Å, 3 Al at 2.88 Å, 2 Lu at 3.30 Å
Al ×2 at 0.6667 0.3333 0.7500; neighbours 9 Ni at 2.44–2.88 Å, 3 Lu at 2.88 Å
Ni ×12 at 0.8339 0.6678 0.8742; neighbours 6 Ni at 2.43–2.50 Å, 1 Al at 2.44 Å, 5 Lu at 2.83–3.18 Å
Ni ×2 at 0.0000 0.0000 0.7500; neighbours 6 Ni at 2.43 Å, 3 Lu at 2.88 Å, 3 Al at 2.88 Å
Ni ×2 at 0.0000 0.0000 0.0000; neighbours 6 Ni at 2.45 Å, 6 Lu at 2.95 Å
Volume 170.5 Å³ per formula unit, formation energy -136 kcal/mol

## Relaxed crystal structure (±0.03 eV/atom)

Na6MgSn3Si2P4O24
Space group P1 (No. 1), 120 atoms in the conventional cell
Cell: a = 8.831 Å, b = 8.835 Å, c = 21.818 Å, α = 89.80 °, β = 89.99 °, γ = 60.13 °
Na: neighbours 6 to 8 O at 2.26–3.05 Å
Mg: neighbours 6 O at 1.95–2.25 Å
Si: neighbours 4 O at 1.56–1.66 Å
Sn: neighbours 6 O at 1.94–2.15 Å
P: neighbours 4 O at 1.48–1.58 Å
O: neighbours 0 to 1 P at 1.48–1.58 Å, 0 to 1 Mg at 1.95–2.25 Å, 0 to 3 Na at 2.26–3.05 Å, 0 to 1 Sn at 1.94–2.15 Å, 0 to 1 Si at 1.56–1.66 Å
Volume 492.1 Å³ per formula unit, formation energy -2.534 eV/atom